Median bond lengths in relaxed crystals (computed, from a machine-learned potential)

bond  neighbours  average length, median (Å)  average length, middle 80% (Å)  crystals  example
Ti–F  5           1.81                        1.79–1.84                       6         TiC2N6F6
Ti–F  6           1.95                        1.86–1.98                       143       Na3TiF6
Ti–F  8           2.22                        2.20–2.25                       5         MgTiF4


bond  neighbours  average length, median (Å)  average length, middle 80% (Å)  crystals  example
Tm–S  6           2.69                        2.67–2.73                       67        CuPbTmS3
Tm–S  7           2.77                        2.75–2.81                       33        NdTmS3
Tm–S  8           2.84                        2.79–2.90                       9         Tm3CrS6


bond        neighbours  average length, median (Å)  average length, middle 80% (Å)  crystals  example
Tm(III)–Se  6           2.81                        2.79–2.82                       10        BaTm2Se4


Tm–O: neighbours 4; average length, median 2.12 Å; average length, middle 80% 2.12–2.28 Å; crystals 7; example TmCr2O2. Tm–O: neighbours 5; average length, median 2.20 Å; average length, middle 80% 2.14–2.25 Å; crystals 6; example Ba2Zn8Tm2O13. Tm–O: neighbours 6; average length, median 2.24 Å; average length, middle 80% 2.20–2.28 Å; crystals 127; example Ba2MgTmNbO6. Tm–O: neighbours 7; average length, median 2.31 Å; average length, middle 80% 2.29–2.36 Å; crystals 46; example LiTm6B3O14. Tm–O: neighbours 8; average length, median 2.35 Å; average length, middle 80% 2.32–2.39 Å; crystals 83; example TmH16C4N11O13. Tm–O: neighbours 9; average length, median 2.40 Å; average length, middle 80% 2.38–2.42 Å; crystals 5; example TlTmS2O9. Tm–O: neighbours 12; average length, median 2.53 Å; average length, middle 80% 2.49–2.66 Å; crystals 5; example Cu3TmFe4O12.